Crystal structures (calculated, machine-learned potential, ±0.05 eV/atom)

### Nd3Os4Al12
Space group P6_3/mmc (No. 194), 38 atoms in the conventional cell
Cell: a = 8.847 Å, c = 9.579 Å
Nd ×6 at 0.3833 0.1917 0.7500; neighbours 11 Al at 2.94–3.22 Å, 6 Os at 3.38–3.79 Å, 2 Nd at 3.76 Å
Al ×4 at 0.6667 0.3333 0.5099; neighbours 3 Os at 2.56 Å, 6 Al at 2.73–2.96 Å, 3 Nd at 3.16 Å
Al ×12 at 0.3258 0.1629 0.0743; neighbours 3 Os at 2.60–2.68 Å, 6 Al at 2.73–3.01 Å, 3 Nd at 3.14–3.22 Å
Al ×6 at 0.1239 0.5620 0.7500; neighbours 2 Os at 2.58 Å, 8 Al at 2.78–2.96 Å, 2 Nd at 3.06 Å
Al ×2 at 0.0000 0.0000 0.7500; neighbours 2 Os at 2.39 Å, 3 Nd at 2.94 Å, 6 Al at 3.01 Å
Os ×6 at 0.0000 0.5000 0.5000; neighbours 8 Al at 2.56–2.68 Å, 4 Nd at 3.38 Å
Os ×2 at 0.0000 0.0000 0.5000; neighbours 8 Al at 2.39–2.60 Å, 6 Nd at 3.79 Å
Volume 324.6 Å³ per formula unit, formation energy -0.598 eV/atom
Same arrangement of atoms: Pr3Ru4Al12, Dy3Ru4Al12, Ho3Ru4Al12, Sm3Ru4Al12

---

### NdPd2Al
Space group Pnma (No. 62), 16 atoms in the conventional cell
Cell: a = 7.408 Å, b = 6.960 Å, c = 5.826 Å
Nd ×4 at 0.4681 0.2500 0.3461; neighbours 10 Pd at 3.02–3.74 Å, 5 Al at 3.11–3.71 Å, 4 Nd at 3.87–3.94 Å
Al ×4 at 0.1180 0.2500 0.6545; neighbours 6 Pd at 2.54–2.62 Å, 5 Nd at 3.11–3.71 Å
Pd ×8 at 0.3220 0.0518 0.9125; neighbours 3 Al at 2.54–2.62 Å, 4 Pd at 2.76–3.18 Å, 5 Nd at 3.02–3.74 Å
Volume 75.1 Å³ per formula unit, formation energy -0.925 eV/atom

---

### NdPdAl
Space group P-62m (No. 189), 9 atoms in the conventional cell
Cell: a = 7.177 Å, c = 4.144 Å
Nd ×3 at 0.5796 0.0000 0.0000; neighbours 6 Pd at 2.99–4.16 Å, 6 Al at 3.25–3.34 Å, 6 Nd at 3.72–4.14 Å
Al ×3 at 0.2307 0.0000 0.5000; neighbours 4 Pd at 2.65–2.83 Å, 2 Al at 2.87 Å, 6 Nd at 3.25–3.34 Å
Pd ×1 at 0.0000 0.0000 0.0000; neighbours 6 Al at 2.65 Å, 6 Nd at 3.02–4.16 Å
Pd ×2 at 0.3333 0.6667 0.5000; neighbours 3 Al at 2.83 Å, 6 Nd at 2.99 Å
Volume 61.6 Å³ per formula unit, formation energy -0.856 eV/atom
Same arrangement of atoms: PrCuAl, PuRhGa

---

### PrNdAl4
Space group F-43m (No. 216), 24 atoms in the conventional cell
Cell: a = 7.986 Å
Pr ×4 at 0.7500 0.2500 0.2500; neighbours 12 Al at 3.31 Å, 4 Nd at 3.46 Å
Nd ×4 at 0.0000 0.5000 0.5000; neighbours 12 Al at 3.31 Å, 4 Pr at 3.46 Å
Al ×16 at 0.1250 0.6250 0.8750; neighbours 6 Al at 2.82 Å, 3 Nd at 3.31 Å, 3 Pr at 3.31 Å
Volume 127.3 Å³ per formula unit, formation energy -0.576 eV/atom
Same arrangement of atoms: YbNi4Sn, LaYbAl4, SmErMn4, TbDyAl4

* * *

Nd2Ni2Al
Space group Immm (No. 71), 10 atoms in the conventional cell
Cell: a = 4.236 Å, b = 5.444 Å, c = 8.573 Å
Nd ×4; neighbours 6 Ni at 2.93–3.03 Å, 4 Al at 3.22–3.32 Å, 7 Nd at 3.45–4.24 Å
Al ×2; neighbours 4 Ni at 2.55 Å, 8 Nd at 3.22–3.32 Å
Ni ×4; neighbours 2 Al at 2.55 Å, 2 Ni at 2.61–2.83 Å, 6 Nd at 2.93–3.03 Å
Volume 98.8 Å³ per formula unit, formation energy −0.469 eV/atom

---

DyRh2Ga
Space group Fm-3m (No. 225), 16 atoms in the conventional cell
Cell: a = 6.376 Å
Dy ×4; neighbours 8 Rh at 2.76 Å, 6 Ga at 3.19 Å, 12 Dy at 4.51 Å
Ga ×4; neighbours 8 Rh at 2.76 Å, 6 Dy at 3.19 Å
Rh ×8; neighbours 4 Ga at 2.76 Å, 4 Dy at 2.76 Å, 6 Rh at 3.19 Å
Volume 64.8 Å³ per formula unit, formation energy −0.863 eV/atom
Same arrangement of atoms: PmHoRh2, HoRh2Zn, CaPmRh2